# Crystal structure (calculated, ±0.7 kcal/mol per atom)

LiCo2P3O10
Space group C2/c (No. 15), 64 atoms in the conventional cell
Cell: a = 13.634 Å, b = 8.297 Å, c = 8.979 Å, β = 123.57 °
Li ×4 at 0.5000 0.9017 0.7500; neighbours 4 O at 1.98–2.02 Å
Co ×8 at 0.7721 0.4789 0.9595; neighbours 4 O at 1.95–1.99 Å
P ×8 at 0.8705 0.2997 0.3140; neighbours 4 O at 1.51–1.61 Å
P ×4 at 0.5000 0.5673 0.2500; neighbours 4 O at 1.49–1.59 Å
O ×8 at 0.9818 0.8156 0.8735; neighbours 2 P at 1.59–1.61 Å
O ×8 at 0.8912 0.9725 0.1298; neighbours 1 P at 1.49 Å, 1 Co at 1.95 Å
O ×8 at 0.2594 0.7041 0.1971; neighbours 1 P at 1.51 Å, 1 Co at 1.95 Å
O ×8 at 0.6133 0.8568 0.0137; neighbours 1 P at 1.51 Å, 1 Co at 1.99 Å, 1 Li at 2.02 Å
O ×8 at 0.3804 0.0596 0.7147; neighbours 1 P at 1.52 Å, 1 Co at 1.95 Å, 1 Li at 1.98 Å
Volume 211.6 Å³ per formula unit, formation energy -827 kcal/mol